## Crystal structures (computed, ±0.03 eV per atom)

### MgMnO2
Space group R3m (No. 160), 12 atoms in the conventional cell
Cell: a = 3.165 Å, c = 16.435 Å
Mg ×3; neighbours 4 O at 1.92–2.01 Å
Mn ×3; neighbours 6 O at 2.04–2.59 Å
O ×3; neighbours 1 Mg at 1.92 Å, 3 Mn at 2.04 Å
O ×3; neighbours 3 Mg at 2.01 Å, 3 Mn at 2.59 Å
Volume 47.5 Å³ per formula unit, formation energy -9.34 eV per formula unit

### MgMn2O4
Space group C2/m (No. 12), 28 atoms in the conventional cell
Cell: a = 14.991 Å, b = 2.808 Å, c = 9.356 Å, β = 125.56 °
Mg ×4; neighbours 5 O at 2.01–2.07 Å
Mn ×4; neighbours 5 O at 1.89–2.05 Å, 2 Mn at 2.81 Å
Mn ×4; neighbours 6 O at 1.86–2.32 Å, 2 Mn at 2.81 Å
O ×4; neighbours 3 Mn at 1.89–2.32 Å, 1 Mg at 2.07 Å
O ×4; neighbours 3 Mn at 1.86–2.05 Å
O ×4; neighbours 2 Mn at 1.98 Å, 2 Mg at 2.01 Å
O ×4; neighbours 3 Mn at 2.00–2.21 Å, 2 Mg at 2.03 Å
Volume 80.1 Å³ per formula unit, formation energy -15.65 eV per formula unit

### Mg11Mn2O13
Space group Immm (No. 71), 52 atoms in the conventional cell
Cell: a = 2.984 Å, b = 4.229 Å, c = 38.929 Å
Mg ×2; neighbours 6 O at 2.09–2.11 Å
Mg ×4; neighbours 6 O at 2.07–2.11 Å
Mg ×4; neighbours 6 O at 2.07–2.11 Å
Mg ×4; neighbours 6 O at 2.09–2.14 Å
Mg ×4; neighbours 6 O at 2.10–2.11 Å
Mg ×4; neighbours 6 O at 2.10–2.14 Å
Mn ×4; neighbours 6 O at 2.11–2.18 Å
O ×2; neighbours 6 Mg at 2.10–2.11 Å
O ×4; neighbours 4 Mg at 2.07–2.12 Å, 2 Mn at 2.18 Å
O ×4; neighbours 6 Mg at 2.09–2.11 Å
O ×4; neighbours 4 Mg at 2.07–2.12 Å, 2 Mn at 2.18 Å
O ×4; neighbours 6 Mg at 2.09–2.11 Å
O ×4; neighbours 6 Mg at 2.10–2.11 Å
O ×4; neighbours 2 Mn at 2.11 Å, 4 Mg at 2.14 Å
Volume 245.6 Å³ per formula unit, formation energy -76.64 eV per formula unit

### Mg2Mn3O8
Space group C2/m (No. 12), 26 atoms in the conventional cell
Cell: a = 10.110 Å, b = 5.667 Å, c = 4.798 Å, β = 108.94 °
Mg ×4; neighbours 6 O at 2.04–2.28 Å
Mn ×2; neighbours 6 O at 1.89 Å, 4 Mn at 2.82 Å
Mn ×4; neighbours 6 O at 1.84–1.95 Å, 3 Mn at 2.71–2.82 Å
O ×4; neighbours 3 Mn at 1.90–1.95 Å, 1 Mg at 2.28 Å
O ×8; neighbours 2 Mn at 1.89 Å, 2 Mg at 2.05–2.16 Å
O ×4; neighbours 2 Mn at 1.84 Å, 1 Mg at 2.04 Å
Volume 130.0 Å³ per formula unit, formation energy -29.57 eV per formula unit

### Mg2Mn3O7
Space group P-1 (No. 2), 24 atoms in the conventional cell
Cell: a = 5.987 Å, b = 6.527 Å, c = 7.674 Å, α = 114.83 °, β = 98.84 °, γ = 104.22 °
Mg ×2; neighbours 4 O at 1.94–2.02 Å
Mg ×2; neighbours 6 O at 2.05–2.17 Å
Mn ×2; neighbours 6 O at 1.85–2.18 Å
Mn ×2; neighbours 6 O at 1.89–2.18 Å
Mn ×2; neighbours 6 O at 1.87–1.98 Å
O ×2; neighbours 3 Mn at 1.90–2.18 Å, 1 Mg at 1.97 Å
O ×2; neighbours 3 Mn at 1.90–2.17 Å, 1 Mg at 2.05 Å
O ×2; neighbours 2 Mn at 1.85–1.89 Å, 1 Mg at 1.94 Å
O ×2; neighbours 3 Mn at 1.95–2.03 Å, 1 Mg at 2.10 Å
O ×2; neighbours 3 Mn at 1.91–2.18 Å, 2 Mg at 2.09–2.17 Å
O ×2; neighbours 2 Mn at 1.87–2.10 Å, 2 Mg at 1.99–2.07 Å
O ×2; neighbours 2 Mn at 1.92–1.97 Å, 2 Mg at 2.02–2.06 Å
Volume 126.2 Å³ per formula unit, formation energy -28.07 eV per formula unit

### MgMn2O4
Space group Cm (No. 8), 28 atoms in the conventional cell
Cell: a = 10.173 Å, b = 5.981 Å, c = 5.983 Å, β = 125.53 °
Mg ×2; neighbours 4 O at 1.96–2.00 Å
Mg ×2; neighbours 6 O at 2.04–2.08 Å
Mn ×2; neighbours 4 O at 1.99–2.03 Å
Mn ×4; neighbours 6 O at 1.92–2.18 Å
Mn ×2; neighbours 6 O at 1.89–1.95 Å
O ×2; neighbours 3 Mn at 1.92–2.01 Å, 1 Mg at 2.04 Å
O ×4; neighbours 3 Mn at 1.93–2.03 Å, 1 Mg at 2.08 Å
O ×2; neighbours 4 Mn at 1.89–2.17 Å
O ×2; neighbours 3 Mn at 1.90–2.18 Å, 1 Mg at 1.96 Å
O ×4; neighbours 2 Mn at 1.95 Å, 2 Mg at 2.00–2.08 Å
O ×2; neighbours 2 Mn at 1.93 Å, 2 Mg at 1.96–2.04 Å
Volume 74.1 Å³ per formula unit, formation energy -16.47 eV per formula unit